Crystal structures (calculated, ±5 kJ/mol per atom)

Mg6TiNb
Space group Amm2 (No. 38), 16 atoms in the conventional cell
Cell: a = 4.862 Å, b = 6.065 Å, c = 11.157 Å
Mg ×4; neighbours 8 Mg at 2.91–3.21 Å, 2 Ti at 2.92–3.43 Å, 2 Nb at 3.13 Å
Mg ×2; neighbours 10 Mg at 2.98–3.21 Å, 2 Ti at 3.04 Å
Mg ×4; neighbours 8 Mg at 2.94–3.23 Å, 2 Nb at 2.95–3.40 Å, 2 Ti at 3.16 Å
Mg ×2; neighbours 10 Mg at 2.98–3.23 Å, 2 Nb at 3.04 Å
Ti ×2; neighbours 2 Nb at 2.71 Å, 10 Mg at 2.92–3.43 Å
Nb ×2; neighbours 2 Ti at 2.71 Å, 10 Mg at 2.95–3.40 Å
Volume 164.5 Å³ per formula unit, formation energy 131 kJ/mol

---

SbNS2
Space group P-1 (No. 2), 16 atoms in the conventional cell
Cell: a = 5.664 Å, b = 6.838 Å, c = 9.729 Å, α = 71.44 °, β = 88.06 °, γ = 77.06 °
Sb ×2; neighbours 1 N at 2.13 Å, 3 S at 2.48–2.71 Å
Sb ×2; neighbours 1 N at 2.18 Å, 2 S at 2.38–2.42 Å
S ×2; neighbours 1 N at 1.70 Å, 1 Sb at 2.70 Å
S ×2; neighbours 2 N at 1.49–1.62 Å
S ×2; neighbours 2 Sb at 2.42–2.48 Å
S ×2; neighbours 2 Sb at 2.38–2.71 Å
N ×2; neighbours 1 S at 1.49 Å, 1 Sb at 2.13 Å
N ×2; neighbours 2 S at 1.62–1.70 Å, 1 Sb at 2.18 Å
Volume 87.0 Å³ per formula unit, formation energy 99 kJ/mol